Relaxed crystal structures (calculated, from a machine-learned potential, ±0.05 eV/atom)

Nd2Co5Cu5
Space group Pmmm (No. 47), 12 atoms in the conventional cell
Cell: a = 4.046 Å, b = 5.060 Å, c = 8.557 Å
Nd ×1 at 0.0000 0.5000 0.5000; neighbours 6 Co at 2.87–2.96 Å, 12 Cu at 3.21–3.24 Å, 6 Nd at 4.05–4.97 Å
Nd ×1 at 0.0000 0.0000 0.0000; neighbours 10 Co at 2.85–3.24 Å, 8 Cu at 3.20 Å, 6 Nd at 4.05–4.97 Å
Co ×2 at 0.0000 0.5000 0.8464; neighbours 5 Co at 2.41–3.00 Å, 4 Cu at 2.52 Å, 3 Nd at 2.85–2.96 Å
Co ×2 at 0.0000 0.0000 0.3415; neighbours 6 Cu at 2.44–2.51 Å, 3 Co at 2.71–3.00 Å, 3 Nd at 2.87–2.92 Å
Co ×1 at 0.5000 0.5000 0.0000; neighbours 4 Co at 2.41 Å, 4 Cu at 2.48 Å, 4 Nd at 3.24 Å
Cu ×1 at 0.5000 0.0000 0.5000; neighbours 4 Co at 2.44 Å, 4 Cu at 2.49 Å, 4 Nd at 3.24 Å
Cu ×4 at 0.5000 0.7505 0.7510; neighbours 5 Co at 2.48–2.52 Å, 3 Cu at 2.49–2.53 Å, 4 Nd at 3.20 Å
Volume 175.2 Å³ per formula unit, formation energy -0.031 eV/atom

CoCuO2
Space group R-3m (No. 166), 12 atoms in the conventional cell
Cell: a = 2.835 Å, c = 16.846 Å
Co ×3 at 0.3333 0.6667 0.1667; neighbours 6 O at 1.90 Å
Cu ×3 at 0.6667 0.3333 0.3333; neighbours 2 O at 1.84 Å
O ×6 at 0.0000 0.0000 0.1093; neighbours 1 Cu at 1.84 Å, 3 Co at 1.90 Å
Volume 39.1 Å³ per formula unit, formation energy -1.124 eV/atom
Same arrangement of atoms: CoAuO2, AgFeO2, CuAlO2

* * *

Relaxed crystal structures (±0.7 kcal/mol per atom)

### Co21Cu3O32
Space group R3m (No. 160), 168 atoms in the conventional cell
Cell: a = 5.685 Å, c = 55.671 Å
Co ×9 at 0.1667 0.8333 0.0520; neighbours 6 O at 1.90 Å
Co ×3 at 0.3333 0.6667 0.0104; neighbours 6 O at 1.90 Å
Co ×3 at 0.3333 0.6667 0.1043; neighbours 4 O at 1.93 Å
Co ×3 at 0.0000 0.0000 0.0938; neighbours 6 O at 1.90 Å
Co ×3 at 0.6667 0.3333 0.0831; neighbours 4 O at 1.93 Å
Co ×9 at 0.8331 0.6662 0.1354; neighbours 6 O at 1.90 Å
Co ×9 at 0.0003 0.5001 0.2188; neighbours 6 O at 1.90 Å
Co ×3 at 0.0000 0.0000 0.1874; neighbours 4 O at 1.93 Å
Co ×3 at 0.6667 0.3333 0.1770; neighbours 6 O at 1.90 Å
Co ×3 at 0.0000 0.0000 0.2501; neighbours 4 O at 1.93 Å
Co ×9 at 0.1666 0.3332 0.3022; neighbours 6 O at 1.90 Å
Co ×3 at 0.6667 0.3333 0.2710; neighbours 4 O at 1.93 Å
Co ×3 at 0.3333 0.6667 0.2605; neighbours 6 O at 1.90 Å
Cu ×3 at 0.0000 0.0000 0.0002; neighbours 4 O at 1.93 Å
Cu ×3 at 0.6667 0.3333 0.0207; neighbours 4 O at 1.93 Å
Cu ×3 at 0.3333 0.6667 0.1667; neighbours 4 O at 1.94 Å
O ×9 at 0.0379 0.5190 0.0325; neighbours 3 Co at 1.90 Å, 1 Cu at 1.94 Å
O ×3 at 0.3333 0.6667 0.0695; neighbours 4 Co at 1.91–1.93 Å
O ×3 at 0.0000 0.0000 0.0349; neighbours 3 Co at 1.90 Å, 1 Cu at 1.93 Å
O ×9 at 0.9618 0.4809 0.1550; neighbours 3 Co at 1.90 Å, 1 Cu at 1.94 Å
O ×9 at 0.8518 0.7036 0.0718; neighbours 4 Co at 1.90–1.93 Å
O ×9 at 0.1483 0.2966 0.1157; neighbours 4 Co at 1.90–1.93 Å
O ×9 at 0.8151 0.1849 0.1991; neighbours 4 Co at 1.91–1.93 Å
O ×3 at 0.0000 0.0000 0.1528; neighbours 4 Co at 1.91–1.93 Å
O ×3 at 0.6667 0.3333 0.1180; neighbours 4 Co at 1.91–1.94 Å
O ×9 at 0.1850 0.3700 0.2385; neighbours 4 Co at 1.91–1.93 Å
O ×3 at 0.6667 0.3333 0.2362; neighbours 4 Co at 1.91–1.94 Å
O ×3 at 0.3333 0.6667 0.2015; neighbours 3 Co at 1.90 Å, 1 Cu at 1.94 Å
O ×3 at 0.0000 0.0000 0.2847; neighbours 4 Co at 1.91–1.93 Å
O ×9 at 0.8523 0.1477 0.3217; neighbours 3 Co at 1.90 Å, 1 Cu at 1.94 Å
O ×9 at 0.4815 0.9631 0.2824; neighbours 4 Co at 1.90–1.93 Å
O ×3 at 0.3333 0.6667 0.3193; neighbours 3 Co at 1.90 Å, 1 Cu at 1.93 Å
Volume 519.4 Å³ per formula unit, formation energy -1677 kcal/mol

### Co25Cu11O48
Space group Cm (No. 8), 168 atoms in the conventional cell
Cell: a = 9.511 Å, b = 17.508 Å, c = 9.511 Å, β = 104.31 °
Co ×2 at 0.3538 0.5000 0.0627; neighbours 4 O at 1.93 Å
Co ×4 at 0.1647 0.4164 0.2516; neighbours 6 O at 1.88–1.91 Å
Co ×4 at 0.1656 0.2499 0.2500; neighbours 6 O at 1.90 Å
Co ×4 at 0.9156 0.1663 0.2507; neighbours 6 O at 1.90 Å
Co ×4 at 0.1667 0.1665 0.4997; neighbours 6 O at 1.90 Å
Co ×2 at 0.1662 0.5000 0.5007; neighbours 6 O at 1.89 Å
Co ×2 at 0.4182 0.5000 0.7481; neighbours 6 O at 1.88–1.91 Å
Co ×2 at 0.4158 0.0000 0.2506; neighbours 6 O at 1.89 Å
Co ×4 at 0.1660 0.0834 0.2488; neighbours 6 O at 1.90 Å
Co ×4 at 0.1675 0.2501 0.7502; neighbours 6 O at 1.90 Å
Co ×4 at 0.6682 0.0834 0.7504; neighbours 6 O at 1.90 Å
Co ×4 at 0.1661 0.3338 0.0006; neighbours 6 O at 1.90 Å
Co ×4 at 0.9174 0.3335 0.7499; neighbours 6 O at 1.90 Å
Co ×4 at 0.1678 0.0834 0.7492; neighbours 6 O at 1.90 Å
Co ×2 at 0.1685 0.0000 0.9987; neighbours 6 O at 1.88–1.91 Å
Cu ×2 at 0.4777 0.5000 0.4382; neighbours 4 O at 1.92–1.94 Å
Cu ×4 at 0.8531 0.3329 0.0630; neighbours 4 O at 1.93 Å
Cu ×4 at 0.9784 0.3332 0.4380; neighbours 4 O at 1.93 Å
Cu ×4 at 0.8546 0.1669 0.5625; neighbours 4 O at 1.93 Å
Cu ×2 at 0.3555 0.0000 0.5613; neighbours 4 O at 1.93 Å
Cu ×4 at 0.9811 0.1667 0.9358; neighbours 4 O at 1.93 Å
Cu ×2 at 0.4787 0.0000 0.9388; neighbours 4 O at 1.92–1.94 Å
O ×4 at 0.0408 0.0965 0.3750; neighbours 3 Co at 1.90 Å, 1 Cu at 1.94 Å
O ×4 at 0.7892 0.0955 0.1273; neighbours 4 Co at 1.88–1.93 Å
O ×4 at 0.2699 0.3331 0.3561; neighbours 3 Co at 1.90 Å, 1 Cu at 1.93 Å
O ×4 at 0.0601 0.3332 0.1460; neighbours 3 Co at 1.90 Å, 1 Cu at 1.93 Å
O ×4 at 0.0609 0.1666 0.1442; neighbours 3 Co at 1.90 Å, 1 Cu at 1.94 Å
O ×2 at 0.2708 0.5000 0.3548; neighbours 3 Co at 1.90 Å, 1 Cu at 1.93 Å
O ×2 at 0.5615 0.0000 0.1458; neighbours 3 Co at 1.90 Å, 1 Cu at 1.93 Å
O ×4 at 0.5395 0.0698 0.3771; neighbours 3 Co at 1.90 Å, 1 Cu at 1.93 Å
O ×4 at 0.0402 0.2363 0.3754; neighbours 3 Co at 1.90 Å, 1 Cu at 1.94 Å
O ×4 at 0.0424 0.0699 0.8744; neighbours 3 Co at 1.90 Å, 1 Cu at 1.93 Å
O ×4 at 0.7913 0.2362 0.1250; neighbours 3 Co at 1.90 Å, 1 Cu at 1.93 Å
O ×4 at 0.2925 0.0700 0.1241; neighbours 3 Co at 1.90 Å, 1 Cu at 1.93 Å
O ×4 at 0.2929 0.4300 0.6239; neighbours 3 Co at 1.90 Å, 1 Cu at 1.93 Å
O ×2 at 0.5616 0.5000 0.1408; neighbours 4 Co at 1.88–1.93 Å
O ×4 at 0.0619 0.1668 0.6456; neighbours 3 Co at 1.90 Å, 1 Cu at 1.93 Å
O ×2 at 0.5623 0.0000 0.6468; neighbours 3 Co at 1.89 Å, 1 Cu at 1.93 Å
O ×2 at 0.2696 0.0000 0.3546; neighbours 3 Co at 1.89 Å, 1 Cu at 1.93 Å
O ×2 at 0.2760 0.5000 0.8548; neighbours 4 Co at 1.88–1.93 Å
O ×4 at 0.2728 0.3335 0.8554; neighbours 3 Co at 1.90 Å, 1 Cu at 1.94 Å
O ×4 at 0.0632 0.3335 0.6450; neighbours 3 Co at 1.90 Å, 1 Cu at 1.93 Å
O ×4 at 0.7713 0.3335 0.3538; neighbours 3 Co at 1.90 Å, 1 Cu at 1.93 Å
O ×4 at 0.0420 0.2637 0.8757; neighbours 3 Co at 1.90 Å, 1 Cu at 1.93 Å
O ×4 at 0.0420 0.4036 0.8755; neighbours 3 Co at 1.90 Å, 1 Cu at 1.94 Å
O ×4 at 0.7930 0.4032 0.6238; neighbours 3 Co at 1.90 Å, 1 Cu at 1.94 Å
O ×4 at 0.7927 0.2636 0.6244; neighbours 3 Co at 1.90 Å, 1 Cu at 1.93 Å
O ×4 at 0.7717 0.3333 0.8552; neighbours 3 Co at 1.90 Å, 1 Cu at 1.94 Å
O ×2 at 0.2734 0.0000 0.8528; neighbours 3 Co at 1.90 Å, 1 Cu at 1.92 Å
O ×2 at 0.0642 0.0000 0.6434; neighbours 3 Co at 1.90 Å, 1 Cu at 1.92 Å
Volume 767.2 Å³ per formula unit, formation energy -2327 kcal/mol